# Relaxed crystal structure (computed, ±1.2 kcal/mol per atom)

TaGe2
Space group P6_222 (No. 180), 9 atoms in the conventional cell
Cell: a = 4.942 Å, c = 6.745 Å
Ta ×3 at 0.5000 0.0000 0.5000; neighbours 10 Ge at 2.67–2.88 Å, 4 Ta at 3.34 Å
Ge ×6 at 0.1637 0.3273 0.5000; neighbours 5 Ge at 2.65–2.88 Å, 5 Ta at 2.67–2.88 Å
Volume 47.5 Å³ per formula unit, formation energy -21 kcal/mol